Relaxed crystal structure (computed, ±0.03 eV per atom)

### LiCuF3
Space group Cc (No. 9), 20 atoms in the conventional cell
Cell: a = 8.438 Å, b = 5.271 Å, c = 5.461 Å, β = 122.77 °
Li ×4 at 0.4374 0.7588 0.5870; neighbours 6 F at 1.86–2.35 Å
Cu ×4 at 0.2402 0.2510 0.4676; neighbours 6 F at 1.87–2.25 Å
F ×4 at 0.4897 0.1023 0.7373; neighbours 2 Li at 1.94–2.30 Å, 2 Cu at 1.94–1.96 Å
F ×4 at 0.1805 0.8781 0.2344; neighbours 2 Li at 1.89–2.07 Å, 2 Cu at 1.91–2.25 Å
F ×4 at 0.3341 0.4123 0.2656; neighbours 2 Li at 1.86–2.35 Å, 2 Cu at 1.87–2.24 Å
Volume 51.1 Å³ per formula unit, formation energy −11.91 eV per formula unit